Relaxed crystal structure (calculated, machine-learned potential, ±0.07 eV/atom)

### Ac3Au
Space group Pm-3m (No. 221), 4 atoms in the conventional cell
Cell: a = 5.168 Å
Ac ×3 at 0.5000 0.0000 0.0000
Au ×1 at 0.5000 0.5000 0.5000
Volume 138.1 Å³ per formula unit, formation energy -0.033 eV/atom